# Crystal structures (computed, machine-learned potential, ±1.5 kcal/mol per atom)

### Na2SnAs2
Space group I4_1/acd (No. 142), 160 atoms in the conventional cell, origin choice 2
Cell: a = 14.095 Å, c = 21.167 Å
Na ×16 at 0.6482 0.8982 0.1250; neighbours 4 As at 3.05–3.22 Å, 4 Na at 3.39–3.57 Å, 2 Sn at 3.71 Å
Na ×32 at 0.6600 0.6300 0.2803; neighbours 4 As at 2.94–3.04 Å, 3 Na at 3.39–3.88 Å, 3 Sn at 3.45–3.59 Å
Na ×16 at 0.6009 0.1491 0.8750; neighbours 4 As at 2.79–2.94 Å, 5 Na at 3.40–4.02 Å
Sn ×32 at 0.6191 0.8317 0.9440; neighbours 4 As at 2.59–2.64 Å, 4 Na at 3.45–3.71 Å
As ×16 at 0.7500 0.4330 0.0000; neighbours 2 Sn at 2.62 Å, 4 Na at 2.94–3.05 Å
As ×32 at 0.0334 0.0372 0.8783; neighbours 2 Sn at 2.59–2.61 Å, 4 Na at 2.79–3.22 Å
As ×16 at 0.0000 0.7500 0.2734; neighbours 2 Sn at 2.64 Å, 4 Na at 2.94–3.04 Å
Volume 131.4 Å³ per formula unit, formation energy -49 kcal/mol

---

### Rb5Mo2Br9O
Space group Cmc2_1 (No. 36), 68 atoms in the conventional cell
Cell: a = 10.270 Å, b = 16.988 Å, c = 12.755 Å
Rb ×4 at 0.0000 0.8700 0.2499; neighbours 1 O at 2.58 Å, 6 Br at 3.30–4.31 Å
Rb ×8 at 0.2352 0.1599 0.0495; neighbours 1 O at 3.28 Å, 8 Br at 3.35–3.67 Å
Rb ×8 at 0.2214 0.0546 0.3896; neighbours 1 O at 3.08 Å, 7 Br at 3.31–3.83 Å
Mo ×4 at 0.0000 0.4629 0.1653; neighbours 5 Br at 2.56–2.99 Å
Mo ×4 at 0.0000 0.2614 0.3068; neighbours 6 Br at 2.58–2.66 Å
Br ×4 at 0.0000 0.3134 0.1103; neighbours 2 Mo at 2.64–2.66 Å, 2 Rb at 3.64 Å
Br ×4 at 0.0000 0.1227 0.2244; neighbours 1 Mo at 2.58 Å, 5 Rb at 3.31–4.31 Å
Br ×4 at 0.0000 0.4047 0.3863; neighbours 2 Mo at 2.64–2.99 Å, 4 Rb at 3.60–3.83 Å
Br ×4 at 0.0000 0.2027 0.4945; neighbours 1 Mo at 2.59 Å, 5 Rb at 3.48–3.65 Å
Br ×8 at 0.7508 0.9678 0.1464; neighbours 1 Mo at 2.59 Å, 4 Rb at 3.31–3.49 Å
Br ×8 at 0.7507 0.7554 0.3071; neighbours 1 Mo at 2.58 Å, 4 Rb at 3.30–3.67 Å
Br ×4 at 0.0000 0.3928 0.7240; neighbours 1 Mo at 2.56 Å, 4 Rb at 3.63–3.67 Å
O ×4 at 0.0000 0.9364 0.4320; neighbours 5 Rb at 2.58–3.28 Å
Volume 556.3 Å³ per formula unit, formation energy -482 kcal/mol

---

### Gd3Ho
Space group I4/mmm (No. 139), 8 atoms in the conventional cell
Cell: a = 5.022 Å, c = 10.057 Å
Gd ×4 at 0.0000 0.5000 0.2500; neighbours 8 Gd at 3.55 Å, 4 Ho at 3.55 Å
Gd ×2 at 0.5000 0.5000 0.0000; neighbours 4 Ho at 3.55 Å, 8 Gd at 3.55 Å
Ho ×2 at 0.5000 0.5000 0.5000; neighbours 12 Gd at 3.55 Å
Volume 126.8 Å³ per formula unit, formation energy 4 kcal/mol

---

### NbO
Space group Pm-3m (No. 221), 6 atoms in the conventional cell
Cell: a = 4.196 Å
Nb ×3 at 0.5000 0.0000 0.5000; neighbours 4 O at 2.10 Å
O ×3 at 0.0000 0.5000 0.0000; neighbours 4 Nb at 2.10 Å
Volume 24.6 Å³ per formula unit, formation energy -102 kcal/mol

---

### BaCuLaSe3
Space group Pnma (No. 62), 24 atoms in the conventional cell
Cell: a = 11.138 Å, b = 4.264 Å, c = 13.797 Å
Ba ×4 at 0.2206 0.7500 0.4964; neighbours 7 Se at 3.25–3.43 Å
La ×4 at 0.4865 0.7500 0.7364; neighbours 6 Se at 2.95–3.01 Å
Cu ×4 at 0.2628 0.7500 0.2183; neighbours 4 Se at 2.47–2.56 Å
Se ×4 at 0.4481 0.7500 0.1188; neighbours 1 Cu at 2.48 Å, 2 La at 3.01 Å, 3 Ba at 3.31–3.43 Å
Se ×4 at 0.2421 0.7500 0.8209; neighbours 2 Cu at 2.56 Å, 2 La at 2.95 Å, 2 Ba at 3.25 Å
Se ×4 at 0.0940 0.7500 0.1020; neighbours 1 Cu at 2.47 Å, 2 La at 2.96 Å, 2 Ba at 3.31 Å
Volume 163.8 Å³ per formula unit, formation energy -261 kcal/mol

---

### CaHg3
Space group P6_3/mmc (No. 194), 8 atoms in the conventional cell
Cell: a = 6.579 Å, c = 4.997 Å
Ca ×2 at 0.3333 0.6667 0.7500; neighbours 12 Hg at 3.17–3.29 Å
Hg ×6 at 0.1622 0.3244 0.2500; neighbours 6 Hg at 3.11–3.20 Å, 4 Ca at 3.17–3.29 Å
Volume 93.7 Å³ per formula unit, formation energy -42 kcal/mol

---

### Sr8MgMn6O20
Space group P1 (No. 1), 35 atoms in the conventional cell
Cell: a = 5.519 Å, b = 6.647 Å, c = 13.189 Å, α = 89.53 °, β = 88.08 °, γ = 69.22 °
Sr ×1 at 0.1803 0.5324 0.8428; neighbours 9 O at 2.46–3.38 Å
Sr ×1 at 0.6906 0.5052 0.0609; neighbours 8 O at 2.50–2.91 Å
Sr ×1 at 0.7283 0.5223 0.5992; neighbours 10 O at 2.43–3.16 Å
Sr ×1 at 0.2725 0.4783 0.3972; neighbours 11 O at 2.45–3.34 Å
Sr ×1 at 0.0001 0.0666 0.3764; neighbours 10 O at 2.41–3.25 Å
Sr ×1 at 0.0067 0.9428 0.6394; neighbours 10 O at 2.45–3.04 Å
Sr ×1 at 0.4751 0.9402 0.8513; neighbours 9 O at 2.41–2.97 Å
Sr ×1 at 0.6048 0.0290 0.1863; neighbours 9 O at 2.40–3.39 Å
Mg ×1 at 0.2682 0.2179 0.0537; neighbours 5 O at 1.87–2.24 Å
Mn ×1 at 0.6644 0.7317 0.3583; neighbours 6 O at 1.76–2.13 Å, 1 Mn at 2.54 Å
Mn ×1 at 0.3420 0.2571 0.6495; neighbours 6 O at 1.82–2.06 Å, 1 Mn at 2.50 Å
Mn ×1 at 0.8083 0.2586 0.8424; neighbours 6 O at 1.85–2.33 Å, 1 Mn at 2.70 Å
Mn ×1 at 0.1848 0.7206 0.1631; neighbours 6 O at 1.90–2.60 Å, 1 Mn at 2.79 Å
Mn ×1 at 0.5033 0.9986 0.5041; neighbours 6 O at 1.87–1.91 Å, 2 Mn at 2.50–2.54 Å
Mn ×1 at 0.9778 0.0001 0.0033; neighbours 6 O at 1.86–2.03 Å, 2 Mn at 2.70–2.79 Å
O ×1 at 0.4516 0.7402 0.2452; neighbours 2 Mn at 1.90–1.92 Å, 4 Sr at 2.47–3.14 Å
O ×1 at 0.0682 0.2545 0.7299; neighbours 2 Mn at 1.82–2.02 Å, 4 Sr at 2.53–2.97 Å
O ×1 at 0.5590 0.2329 0.7572; neighbours 2 Mn at 1.86 Å, 4 Sr at 2.47–3.16 Å
O ×1 at 0.9389 0.7654 0.2812; neighbours 2 Mn at 1.87–1.98 Å, 3 Sr at 2.42–2.65 Å
O ×1 at 0.1684 0.2096 0.5312; neighbours 2 Mn at 1.91–1.94 Å, 4 Sr at 2.59–2.71 Å
O ×1 at 0.3856 0.7792 0.4600; neighbours 2 Mn at 1.90–1.95 Å, 4 Sr at 2.45–3.04 Å
O ×1 at 0.3346 0.8683 0.0315; neighbours 2 Mn at 1.90–2.26 Å, 1 Mg at 2.24 Å, 3 Sr at 2.55–2.98 Å
O ×1 at 0.0546 0.2532 0.9429; neighbours 1 Mg at 1.87 Å, 2 Mn at 1.92–2.03 Å, 3 Sr at 2.55–2.76 Å
O ×1 at 0.8354 0.7921 0.4771; neighbours 2 Mn at 1.88–1.97 Å, 4 Sr at 2.61–2.75 Å
O ×1 at 0.6228 0.2144 0.5458; neighbours 2 Mn at 1.87–1.98 Å, 4 Sr at 2.43–2.93 Å
O ×1 at 0.6179 0.1631 0.9862; neighbours 2 Mn at 1.92–2.33 Å, 1 Mg at 2.01 Å, 4 Sr at 2.64–3.38 Å
O ×1 at 0.9293 0.7627 0.0630; neighbours 2 Mn at 1.86–1.91 Å, 3 Sr at 2.50–3.32 Å
O ×1 at 0.7925 0.4518 0.3764; neighbours 1 Mn at 1.76 Å, 4 Sr at 2.41–2.97 Å
O ×1 at 0.2202 0.5511 0.6487; neighbours 1 Mn at 1.83 Å, 5 Sr at 2.45–3.34 Å
O ×1 at 0.9870 0.9275 0.8574; neighbours 2 Mn at 1.98–2.08 Å, 4 Sr at 2.46–2.88 Å
O ×1 at 0.9764 0.1328 0.1323; neighbours 2 Mn at 1.92–2.60 Å, 1 Mg at 2.12 Å, 4 Sr at 2.47–3.39 Å
O ×1 at 0.4993 0.0731 0.3648; neighbours 2 Mn at 1.90–2.13 Å, 4 Sr at 2.40–2.77 Å
O ×1 at 0.6488 0.5531 0.8583; neighbours 1 Mn at 1.85 Å, 4 Sr at 2.41–2.89 Å
O ×1 at 0.3255 0.4160 0.1488; neighbours 1 Mn at 1.90 Å, 1 Mg at 1.94 Å, 3 Sr at 2.54–3.30 Å
O ×1 at 0.4960 0.9261 0.6436; neighbours 2 Mn at 1.90–2.06 Å, 4 Sr at 2.59–2.86 Å
Volume 452.1 Å³ per formula unit, formation energy -2085 kcal/mol

---

### UFe3B2
Space group P6/mmm (No. 191), 6 atoms in the conventional cell
Cell: a = 5.102 Å, c = 2.866 Å
U ×1 at 0.0000 0.0000 0.0000; neighbours 2 U at 2.87 Å, 12 Fe at 2.93 Å, 6 B at 2.95 Å
Fe ×3 at 0.5000 0.0000 0.5000; neighbours 4 B at 2.06 Å, 6 Fe at 2.55–2.87 Å, 4 U at 2.93 Å
B ×2 at 0.6667 0.3333 0.0000; neighbours 6 Fe at 2.06 Å, 3 U at 2.95 Å
Volume 64.6 Å³ per formula unit, formation energy -48 kcal/mol

# Polymorphs of Sr4MgFe2V2As2O6 (±7 meV/atom)

1) Imm2, 258.9 Å³ per formula unit, energy above the lowest 0 meV/atom
   Sr: 4 to 9 O at 2.37–2.73 Å, 0 to 4 As at 3.03–3.10 Å
   Mg: 1 O at 1.99 Å, 4 As at 2.81 Å
   V: 4 to 5 O at 1.91–2.10 Å, 0 to 1 As at 3.35 Å
   Fe: 4 As at 2.46–2.52 Å, 4 Fe at 2.71 Å
   As: 4 Fe at 2.46–2.52 Å, 0 to 4 Mg at 2.81 Å, 1 to 4 Sr at 3.03–3.10 Å, 0 to 1 V at 3.35 Å
   O: 0 to 1 Mg at 1.99 Å, 1 to 2 V at 1.91–2.10 Å, 4 to 5 Sr at 2.37–2.73 Å
2) I4mm, 264.9 Å³ per formula unit, energy above the lowest 23 meV/atom
   Sr: 4 to 9 O at 2.41–2.75 Å, 0 to 4 As at 3.14–3.22 Å
   Mg: 4 As at 2.83 Å, 4 Fe at 3.00 Å
   V: 5 O at 1.94–1.95 Å, 0 to 1 As at 3.35 Å
   Fe: 4 As at 2.45–2.51 Å, 4 Fe at 2.74 Å, 2 Mg at 3.00 Å
   As: 4 Fe at 2.45–2.51 Å, 0 to 4 Mg at 2.83 Å, 1 to 4 Sr at 3.14–3.22 Å, 0 to 1 V at 3.35 Å
   O: 1 to 2 V at 1.94–1.95 Å, 4 to 5 Sr at 2.41–2.75 Å
3) I4/mmm, 252.1 Å³ per formula unit, energy above the lowest 3 meV/atom
   Sr: 4 to 8 O at 2.58–2.70 Å, 0 to 4 As at 3.14 Å
   Mg: 4 O at 2.00 Å
   V: 4 O at 2.00 Å, 1 As at 2.92 Å
   Fe: 4 As at 2.45 Å, 4 Fe at 2.82 Å
   As: 4 Fe at 2.45 Å, 1 V at 2.92 Å, 4 Sr at 3.14 Å
   O: 0 to 2 V at 2.00 Å, 4 Sr at 2.58–2.70 Å, 0 to 2 Mg at 2.00 Å
4) Pmm2, 284.9 Å³ per formula unit, energy above the lowest 54 meV/atom
   Sr: 0 to 9 O at 2.31–3.04 Å, 0 to 4 As at 3.07–3.12 Å, 0 to 4 Fe at 3.45–3.50 Å, 0 to 4 Sr at 3.83–3.93 Å
   Mg: 4 O at 2.14–2.17 Å
   V: 5 O at 1.89–2.02 Å, 0 to 1 As at 3.30 Å
   Fe: 4 As at 2.44–2.47 Å, 4 Fe at 2.75 Å, 2 Sr at 3.45–3.50 Å
   As: 4 Fe at 2.44–2.47 Å, 4 Sr at 3.07–3.12 Å, 0 to 1 V at 3.30 Å
   O: 1 to 2 V at 1.89–2.02 Å, 2 to 5 Sr at 2.31–3.04 Å, 0 to 2 Mg at 2.14–2.17 Å

# SrGAs, G = Cu, Ag and Au, space group P6_3/mmc (No. 194) (±5 kJ/mol per atom)

compound  a (Å)  c (Å)  volume per formula unit (Å³)  G–As distance (Å)  energy of formation (kJ/mol)
SrCuAs    4.259  8.388  65.9                          2.46               -277
SrAgAs    4.509  8.256  72.7                          2.60               -258
SrAuAs    4.441  8.407  71.8                          2.56               -282

# Polymorphs of SrCo2As2O8 (±8 kJ/mol)

A) P-1, 164.4 Å³ per formula unit, relative energy 345.1 kJ/mol
   Sr: 7 O at 2.36–2.78 Å
   Co: 5 to 6 O at 1.73–2.18 Å
   As: 3 to 4 O at 1.67–1.89 Å
   O: 0 to 3 Co at 1.73–2.18 Å, 0 to 1 As at 1.67–1.89 Å, 0 to 2 Sr at 2.36–2.78 Å
B) P-1, 163.0 Å³ per formula unit, relative energy 0.0 kJ/mol
   Sr: 8 O at 2.49–2.95 Å
   Co: 6 O at 1.98–2.50 Å
   As: 4 O at 1.66–1.71 Å
   O: 1 As at 1.66–1.71 Å, 0 to 3 Co at 1.98–2.50 Å, 0 to 2 Sr at 2.49–2.95 Å
C) P-1, 161.8 Å³ per formula unit, relative energy 347.0 kJ/mol
   Sr: 6 O at 2.42–2.62 Å
   Co: 5 to 6 O at 1.98–2.30 Å
   As: 3 to 4 O at 1.68–1.82 Å
   O: 0 to 1 As at 1.68–1.82 Å, 0 to 3 Co at 1.98–2.30 Å, 0 to 1 O at 1.48 Å, 0 to 2 Sr at 2.42–2.62 Å

# Crystal structures (±0.07 eV per atom)

### SrCuAs
Space group P6_3/mmc (No. 194), 6 atoms in the conventional cell
Cell: a = 4.259 Å, c = 8.388 Å
Sr ×2 at 0.0000 0.0000 0.5000; neighbours 6 As at 3.23 Å, 6 Cu at 3.23 Å, 8 Sr at 4.19–4.26 Å
Cu ×2 at 0.6667 0.3333 0.2500; neighbours 3 As at 2.46 Å, 6 Sr at 3.23 Å
As ×2 at 0.3333 0.6667 0.2500; neighbours 3 Cu at 2.46 Å, 6 Sr at 3.23 Å
Volume 65.9 Å³ per formula unit, formation energy -2.87 eV per formula unit

### U3S5
Space group Pnma (No. 62), 32 atoms in the conventional cell
Cell: a = 11.703 Å, b = 7.993 Å, c = 7.375 Å
U ×4 at 0.5074 0.2500 0.4246; neighbours 8 S at 2.66–3.62 Å
U ×8 at 0.6778 0.4993 0.9759; neighbours 8 S at 2.82–3.01 Å
S ×4 at 0.6866 0.2500 0.6710; neighbours 5 U at 2.77–3.01 Å
S ×4 at 0.5003 0.2500 0.0391; neighbours 5 U at 2.84–2.92 Å
S ×4 at 0.2822 0.2500 0.3017; neighbours 6 U at 2.79–3.62 Å
S ×8 at 0.4015 0.0436 0.6665; neighbours 4 U at 2.66–2.84 Å
Volume 172.5 Å³ per formula unit, formation energy -15.35 eV per formula unit

### NaDyIrO4
Space group Amm2 (No. 38), 42 atoms in the conventional cell
Cell: a = 3.212 Å, b = 15.941 Å, c = 9.432 Å
Na ×2 at 0.5000 0.5000 0.4800; neighbours 6 O at 2.34–2.44 Å
Na ×4 at 0.0000 0.6495 0.3494; neighbours 7 O at 2.26–2.58 Å
Dy ×4 at 0.0000 0.3265 0.0117; neighbours 9 O at 2.27–2.80 Å
Dy ×2 at 0.0000 0.5000 0.7972; neighbours 7 O at 2.25–2.32 Å
Ir ×2 at 0.5000 0.5000 0.1671; neighbours 6 O at 1.98–2.04 Å
Ir ×4 at 0.5000 0.3380 0.6657; neighbours 6 O at 1.99–2.07 Å
O ×2 at 0.0000 0.5000 0.0362; neighbours 2 Ir at 2.03 Å, 3 Dy at 2.25–2.77 Å
O ×4 at 0.0000 0.2721 0.7292; neighbours 2 Ir at 2.01 Å, 1 Na at 2.26 Å, 2 Dy at 2.59–2.80 Å
O ×4 at 0.5000 0.6242 0.1601; neighbours 1 Ir at 1.98 Å, 2 Dy at 2.27 Å, 2 Na at 2.44 Å
O ×4 at 0.5000 0.7727 0.9859; neighbours 1 Ir at 1.99 Å, 2 Dy at 2.27 Å, 2 Na at 2.40 Å
O ×4 at 0.5000 0.5979 0.8552; neighbours 1 Ir at 2.06 Å, 4 Dy at 2.30–2.49 Å
O ×2 at 0.0000 0.5000 0.2999; neighbours 2 Ir at 2.04 Å, 4 Na at 2.34–2.43 Å
O ×4 at 0.0000 0.4107 0.6027; neighbours 2 Ir at 2.07 Å, 1 Dy at 2.32 Å, 3 Na at 2.44–2.58 Å
Volume 80.5 Å³ per formula unit, formation energy -15.07 eV per formula unit

### Mg16Al12Br
Space group I-43m (No. 217), 58 atoms in the conventional cell
Cell: a = 10.545 Å
Mg ×24 at 0.3591 0.6409 0.9505; neighbours 5 Al at 2.88–3.08 Å, 7 Mg at 3.12–3.20 Å
Mg ×8 at 0.8450 0.1550 0.1550; neighbours 1 Br at 2.83 Å, 6 Al at 3.03 Å, 3 Mg at 3.12 Å
Al ×24 at 0.4050 0.5950 0.2157; neighbours 3 Al at 2.82 Å, 7 Mg at 2.88–3.08 Å
Br ×2 at 0.0000 0.0000 0.0000; neighbours 4 Mg at 2.83 Å
Volume 586.2 Å³ per formula unit, formation energy -0.75 eV per formula unit

### MgAu2
Space group Cmcm (No. 63), 12 atoms in the conventional cell
Cell: a = 8.704 Å, b = 4.888 Å, c = 4.760 Å
Mg ×4 at 0.0000 0.2044 0.2500; neighbours 10 Au at 2.79–2.94 Å, 2 Mg at 3.11 Å
Au ×8 at 0.1626 0.3036 0.7500; neighbours 5 Mg at 2.79–2.94 Å, 7 Au at 2.83–3.06 Å
Volume 50.6 Å³ per formula unit, formation energy -1.25 eV per formula unit

### LaPu3
Space group I4/mmm (No. 139), 8 atoms in the conventional cell
Cell: a = 4.905 Å, c = 9.817 Å
La ×2 at 0.5000 0.5000 0.5000; neighbours 14 Pu at 3.47–4.91 Å, 4 La at 4.90 Å
Pu ×2 at 0.5000 0.5000 0.0000; neighbours 6 La at 3.47–4.91 Å, 8 Pu at 3.47 Å
Pu ×4 at 0.5000 0.0000 0.2500; neighbours 8 Pu at 3.47 Å, 4 La at 3.47 Å
Volume 118.1 Å³ per formula unit, formation energy 0.33 eV per formula unit

# Polymorphs of SrV2As2O10 (±7 meV/atom)

1) P2_12_12_1, 194.2 Å³ per formula unit, energy above the lowest 0 meV/atom; a = 4.902 Å, b = 12.493 Å, c = 12.685 Å
   Sr: 7 O at 2.50–2.85 Å
   V: 6 O at 1.64–2.07 Å
   As: 4 O at 1.67–1.70 Å
   O: 1 to 2 V at 1.64–2.07 Å, 0 to 1 As at 1.67–1.70 Å, 0 to 1 Sr at 2.50–2.85 Å

2) Cc, 186.0 Å³ per formula unit, energy above the lowest 4 meV/atom; a = 25.221 Å, b = 4.665 Å, c = 17.626 Å, β = 134.1 °
   Sr: 8 to 10 O at 2.49–3.31 Å
   V: 6 O at 1.59–2.19 Å
   As: 4 O at 1.67–1.71 Å
   O: 0 to 1 As at 1.67–1.71 Å, 1 to 2 V at 1.59–2.19 Å, 0 to 2 Sr at 2.49–3.31 Å